Crystal structures (calculated, ±0.03 eV per atom)

### LiCo3NiO8
Space group C2/m (No. 12), 26 atoms in the conventional cell
Cell: a = 9.670 Å, b = 5.553 Å, c = 5.685 Å, β = 123.54 °
Li ×2; neighbours 6 O at 2.10–2.16 Å
Co ×4; neighbours 6 O at 1.86 Å
Co ×2; neighbours 6 O at 1.89 Å
Ni ×2; neighbours 6 O at 1.86 Å
O ×8; neighbours 1 Ni at 1.86 Å, 2 Co at 1.87–1.89 Å, 1 Li at 2.10 Å
O ×4; neighbours 2 Co at 1.87 Å, 1 Ni at 1.87 Å
O ×4; neighbours 3 Co at 1.86–1.89 Å, 1 Li at 2.16 Å
Volume 127.2 Å³ per formula unit, formation energy −15.21 eV per formula unit

### Li3Co2NiO6
Space group C2/m (No. 12), 24 atoms in the conventional cell
Cell: a = 4.919 Å, b = 2.789 Å, c = 13.988 Å, β = 90.92 °
Li ×4; neighbours 6 O at 2.04–2.13 Å
Li ×2; neighbours 6 O at 2.07–2.10 Å
Co ×4; neighbours 6 O at 1.91 Å
Ni ×2; neighbours 6 O at 1.89–2.07 Å
O ×4; neighbours 3 Ni at 1.89–2.07 Å, 3 Li at 2.04–2.08 Å
O ×4; neighbours 3 Co at 1.91 Å, 3 Li at 2.07–2.10 Å
O ×4; neighbours 3 Co at 1.91 Å, 3 Li at 2.07–2.13 Å
Volume 95.9 Å³ per formula unit, formation energy −20.31 eV per formula unit